## Relaxed crystal structure (computed, ±0.05 eV per atom)

Tm5Ge2Sb2
Space group Cmce (No. 64), 36 atoms in the conventional cell
Cell: a = 14.790 Å, b = 7.766 Å, c = 7.778 Å
Tm ×16 at 0.1270 0.6615 0.1609; neighbours 3 Ge at 2.86–3.02 Å, 3 Sb at 3.06–3.14 Å, 10 Tm at 3.46–4.63 Å
Tm ×4 at 0.5000 0.0000 0.5000; neighbours 4 Ge at 2.99 Å, 2 Sb at 3.02 Å, 8 Tm at 3.46 Å
Ge ×8 at 0.5000 0.3574 0.3582; neighbours 8 Tm at 2.86–3.02 Å
Sb ×8 at 0.2042 0.5000 0.5000; neighbours 7 Tm at 3.02–3.14 Å
Volume 223.3 Å³ per formula unit, formation energy -9.96 eV per formula unit